## Crystal structures (calculated, ±0.7 kcal/mol per atom)

### MgNi8Ti8O24
Space group P1 (No. 1), 41 atoms in the conventional cell
Cell: a = 5.599 Å, b = 8.919 Å, c = 8.923 Å, α = 68.48 °, β = 84.04 °, γ = 84.07 °
Mg ×1; neighbours 6 O at 1.94–2.31 Å
Ti ×1; neighbours 6 O at 1.86–2.13 Å
Ti ×1; neighbours 6 O at 1.93–2.14 Å, 1 Ti at 2.75 Å
Ti ×1; neighbours 6 O at 1.86–2.06 Å
Ti ×1; neighbours 6 O at 1.85–2.24 Å, 1 Ti at 2.74 Å
Ti ×1; neighbours 6 O at 1.88–2.10 Å, 2 Ti at 2.74 Å
Ti ×1; neighbours 6 O at 1.84–2.21 Å
Ti ×1; neighbours 6 O at 1.74–2.35 Å
Ti ×1; neighbours 6 O at 1.85–2.15 Å, 1 Ni at 2.64 Å
Ni ×1; neighbours 6 O at 1.98–2.19 Å
Ni ×1; neighbours 6 O at 1.98–2.18 Å
Ni ×1; neighbours 6 O at 1.98–2.17 Å
Ni ×1; neighbours 6 O at 1.96–2.22 Å
Ni ×1; neighbours 6 O at 2.02–2.10 Å
Ni ×1; neighbours 6 O at 2.00–2.13 Å
Ni ×1; neighbours 6 O at 1.98–2.16 Å
Ni ×1; neighbours 6 O at 1.95–2.22 Å, 1 Ti at 2.64 Å
O ×1; neighbours 3 Ti at 1.95–2.09 Å, 1 Ni at 2.22 Å
O ×1; neighbours 3 Ti at 1.88–2.35 Å, 1 Ni at 2.16 Å
O ×1; neighbours 2 Ti at 1.86–2.15 Å, 2 Ni at 2.04 Å
O ×1; neighbours 2 Ni at 2.02–2.17 Å, 3 Ti at 2.05–2.18 Å
O ×1; neighbours 2 Ti at 1.88–2.06 Å, 2 Ni at 2.02–2.13 Å
O ×1; neighbours 2 Ti at 1.85–2.08 Å, 2 Ni at 2.08–2.11 Å
O ×1; neighbours 1 Ti at 1.92 Å, 3 Ni at 1.98–2.02 Å
O ×1; neighbours 2 Ti at 1.89–2.12 Å, 2 Ni at 1.96–2.06 Å
O ×1; neighbours 1 Ti at 1.93 Å, 3 Ni at 1.95–1.98 Å
O ×1; neighbours 2 Ti at 1.86–2.02 Å, 2 Ni at 2.03–2.08 Å
O ×1; neighbours 2 Ti at 1.93 Å, 2 Ni at 1.98–2.16 Å
O ×1; neighbours 2 Ti at 1.86–2.12 Å, 2 Ni at 2.04 Å
O ×1; neighbours 2 Ti at 1.84–2.13 Å, 2 Ni at 2.04–2.15 Å
O ×1; neighbours 1 Ti at 1.74 Å, 1 Mg at 1.94 Å, 1 Ni at 1.98 Å
O ×1; neighbours 2 Ti at 1.88–2.06 Å, 1 Mg at 1.99 Å, 1 Ni at 2.00 Å
O ×1; neighbours 2 Ti at 1.85–1.99 Å, 2 Ni at 2.02–2.19 Å
O ×1; neighbours 2 Ti at 2.02–2.15 Å, 2 Ni at 2.02–2.07 Å, 1 Mg at 2.16 Å
O ×1; neighbours 2 Ti at 1.86–2.04 Å, 2 Ni at 2.05–2.09 Å
O ×1; neighbours 3 Ti at 2.06–2.24 Å, 2 Ni at 2.08–2.18 Å
O ×1; neighbours 2 Ti at 1.93–2.21 Å, 2 Ni at 2.03–2.13 Å, 1 Mg at 2.31 Å
O ×1; neighbours 2 Ti at 1.87–2.26 Å, 2 Ni at 2.03–2.11 Å, 1 Mg at 2.28 Å
O ×1; neighbours 2 Ti at 2.00–2.06 Å, 3 Ni at 2.10–2.17 Å
O ×1; neighbours 2 Ti at 2.00–2.14 Å, 3 Ni at 2.03–2.22 Å
O ×1; neighbours 1 Ti at 1.84 Å, 1 Mg at 1.96 Å, 2 Ni at 2.02 Å
Volume 411.2 Å³ per formula unit, formation energy −2300 kcal/mol

### MgNi2Ti2O6
Space group P1 (No. 1), 11 atoms in the conventional cell
Cell: a = 5.184 Å, b = 5.188 Å, c = 5.356 Å, α = 106.65 °, β = 112.00 °, γ = 107.73 °
Mg ×1; neighbours 6 O at 2.05–2.26 Å
Ti ×1; neighbours 6 O at 1.89–2.14 Å, 1 Ni at 2.54 Å
Ti ×1; neighbours 6 O at 1.91–2.02 Å, 2 Ni at 2.57 Å
Ni ×1; neighbours 4 O at 1.96–2.12 Å, 2 Ti at 2.54–2.57 Å
Ni ×1; neighbours 4 O at 1.99–2.07 Å, 1 Ti at 2.57 Å
O ×1; neighbours 2 Ti at 1.95 Å, 1 Ni at 2.03 Å, 1 Mg at 2.09 Å
O ×1; neighbours 2 Ti at 1.94–2.14 Å, 2 Ni at 1.99–2.12 Å, 1 Mg at 2.09 Å
O ×1; neighbours 2 Ni at 1.96–2.07 Å, 2 Ti at 2.01–2.03 Å, 1 Mg at 2.15 Å
O ×1; neighbours 2 Ti at 1.94–2.02 Å, 1 Ni at 1.96 Å, 1 Mg at 2.08 Å
O ×1; neighbours 2 Ti at 1.89–2.01 Å, 1 Ni at 2.08 Å, 1 Mg at 2.26 Å
O ×1; neighbours 2 Ti at 1.91–2.08 Å, 1 Ni at 2.04 Å, 1 Mg at 2.05 Å
Volume 113.4 Å³ per formula unit, formation energy −601 kcal/mol